Relaxed crystal structure (calculated, ±0.03 eV per atom)

Al4CO
Space group Cm (No. 8), 12 atoms in the conventional cell
Cell: a = 10.113 Å, b = 3.203 Å, c = 5.546 Å, β = 119.10 °
Al ×2 at 0.4950 0.0000 0.8663; neighbours 2 C at 2.00 Å, 1 O at 2.02 Å, 2 Al at 2.92 Å
Al ×2 at 0.2285 0.0000 0.8799; neighbours 2 O at 1.93 Å, 1 C at 2.06 Å, 1 Al at 2.68 Å
Al ×2 at 0.0350 0.0000 0.3365; neighbours 1 C at 1.97 Å, 6 Al at 2.68–3.00 Å
Al ×2 at 0.2722 0.5000 0.4458; neighbours 1 O at 1.89 Å, 1 C at 1.97 Å, 3 Al at 2.70–3.00 Å
C ×2 at 0.4953 0.5000 0.6510; neighbours 5 Al at 1.97–2.06 Å
O ×2 at 0.2239 0.5000 0.0705; neighbours 4 Al at 1.89–2.02 Å
Volume 78.5 Å³ per formula unit, formation energy -4.42 eV per formula unit